Crystal structures (calculated, machine-learned potential, ±0.7 kcal/mol per atom)

### BaCaLaBiO6
Space group P4_2 (No. 77), 40 atoms in the conventional cell
Cell: a = 8.474 Å, c = 8.465 Å
Ba ×2 at 0.0000 0.0000 0.0177
Ba ×2 at 0.5000 0.5000 0.4729
Ca ×4 at 0.2555 0.2440 0.2541
La ×2 at 0.0000 0.5000 0.5046
La ×2 at 0.5000 0.0000 0.5612
Bi ×4 at 0.7538 0.7471 0.7501
O ×4 at 0.9883 0.2222 0.2840
O ×4 at 0.0117 0.2844 0.6827
O ×4 at 0.1999 0.3023 0.9864
O ×4 at 0.7996 0.3017 0.0137
O ×4 at 0.5135 0.2863 0.2007
O ×4 at 0.4898 0.1997 0.8001
Volume 152.0 Å³ per formula unit, formation energy -615 kcal/mol
Same arrangement of atoms: BaEuYSnO6, KPrEuSbO6, SrLaDySnO6, BaTbEuSnO6

### BaCaNdBiO6
Space group P-1 (No. 2), 20 atoms in the conventional cell
Cell: a = 5.962 Å, b = 6.016 Å, c = 8.556 Å, α = 90.15 °, β = 90.27 °, γ = 90.05 °
Ba ×2 at 0.9924 0.9686 0.7499
Ca ×2 at 0.4995 0.4674 0.7469
Nd ×1 at 0.5000 0.0000 0.0000
Nd ×1 at 0.0000 0.5000 0.5000
Bi ×1 at 0.0000 0.5000 0.0000
Bi ×1 at 0.5000 0.0000 0.5000
O ×2 at 0.1861 0.7878 0.0268
O ×2 at 0.3236 0.2936 0.4408
O ×2 at 0.2893 0.3184 0.0640
O ×2 at 0.2106 0.8124 0.4793
O ×2 at 0.4408 0.0707 0.7367
O ×2 at 0.1034 0.4929 0.7639
Volume 153.4 Å³ per formula unit, formation energy -604 kcal/mol

### BaCaNdBiO6
Space group P222 (No. 16), 40 atoms in the conventional cell
Cell: a = 8.481 Å, b = 8.500 Å, c = 8.529 Å
Ba ×1 at 0.5000 0.0000 0.0000
Ba ×1 at 0.0000 0.5000 0.5000
Ba ×1 at 0.0000 0.0000 0.0000
Ba ×1 at 0.5000 0.0000 0.5000
Ca ×1 at 0.0000 0.0000 0.5000
Ca ×1 at 0.5000 0.5000 0.5000
Ca ×1 at 0.0000 0.5000 0.0000
Ca ×1 at 0.5000 0.5000 0.0000
Nd ×4 at 0.2488 0.7455 0.7489
Bi ×4 at 0.7519 0.2568 0.2494
O ×4 at 0.2939 0.0148 0.7353
O ×4 at 0.5139 0.6956 0.8015
O ×4 at 0.2055 0.7669 0.0108
O ×4 at 0.1828 0.4892 0.7817
O ×4 at 0.9856 0.7986 0.6894
O ×4 at 0.3036 0.7021 0.4856
Volume 153.7 Å³ per formula unit, formation energy -604 kcal/mol

Crystal structures (±3 kJ/mol per atom)

### BaCaBi4O8
Space group P-31m (No. 162), 14 atoms in the conventional cell
Cell: a = 6.292 Å, c = 7.450 Å
Ba ×1 at 0.0000 0.0000 0.0000; neighbours 12 O at 2.80–3.63 Å
Ca ×1 at 0.0000 0.0000 0.5000; neighbours 6 O at 2.42 Å
Bi ×4 at 0.3333 0.6667 0.7249; neighbours 4 O at 2.05–2.25 Å
O ×6 at 0.2888 0.2888 0.7145; neighbours 2 Bi at 2.25 Å, 1 Ca at 2.42 Å, 1 Ba at 2.80 Å
O ×2 at 0.3333 0.6667 0.0000; neighbours 2 Bi at 2.05 Å, 3 Ba at 3.63 Å
Volume 255.4 Å³ per formula unit, formation energy −2167 kJ/mol
Same arrangement of atoms: BaZnBi4O8, BaCaSn4O8

### BaCaPrBiO6
Space group P222 (No. 16), 40 atoms in the conventional cell
Cell: a = 8.502 Å, b = 8.519 Å, c = 8.550 Å
Ba ×1 at 0.0000 0.0000 0.0000; neighbours 12 O at 2.86–3.11 Å
Ba ×1 at 0.5000 0.5000 0.5000; neighbours 12 O at 2.86–3.20 Å
Ba ×1 at 0.5000 0.5000 0.0000; neighbours 8 O at 2.66–3.04 Å
Ba ×1 at 0.0000 0.5000 0.5000; neighbours 12 O at 2.64–3.38 Å
Ca ×1 at 0.5000 0.0000 0.5000; neighbours 4 O at 2.37 Å
Ca ×1 at 0.0000 0.0000 0.5000; neighbours 8 O at 2.42–2.87 Å
Ca ×1 at 0.0000 0.5000 0.0000; neighbours 4 O at 2.35 Å
Ca ×1 at 0.5000 0.0000 0.0000; neighbours 8 O at 2.39–3.08 Å
Pr ×4 at 0.7511 0.7545 0.7512; neighbours 6 O at 2.28–2.35 Å
Bi ×4 at 0.2481 0.2431 0.2507; neighbours 6 O at 2.07–2.10 Å
O ×4 at 0.6958 0.7985 0.0153; neighbours 1 Bi at 2.10 Å, 1 Pr at 2.34 Å, 1 Ca at 2.39 Å, 2 Ba at 3.04–3.11 Å
O ×4 at 0.8183 0.0115 0.7181; neighbours 1 Bi at 2.07 Å, 1 Pr at 2.28 Å, 1 Ca at 2.42 Å, 1 Ba at 2.86 Å
O ×4 at 0.0154 0.7007 0.8113; neighbours 1 Bi at 2.10 Å, 1 Pr at 2.35 Å, 1 Ca at 2.35 Å, 2 Ba at 3.02–3.17 Å
O ×4 at 0.7951 0.7324 0.4886; neighbours 1 Bi at 2.08 Å, 1 Pr at 2.28 Å, 2 Ba at 2.64–3.20 Å, 1 Ca at 2.87 Å
O ×4 at 0.7050 0.4844 0.7648; neighbours 1 Bi at 2.10 Å, 1 Pr at 2.34 Å, 3 Ba at 2.66–3.38 Å
O ×4 at 0.4852 0.8049 0.6975; neighbours 1 Bi at 2.10 Å, 1 Pr at 2.35 Å, 2 Ca at 2.37–3.08 Å, 1 Ba at 3.10 Å
Volume 154.8 Å³ per formula unit, formation energy −2516 kJ/mol